Crystal structure (computed, ±0.05 eV per atom)

AlH10C3N
Space group P2_1/c (No. 14), 60 atoms in the conventional cell
Cell: a = 5.234 Å, b = 9.769 Å, c = 10.471 Å, β = 112.21 °
Al ×4 at 0.2377 0.4437 0.4866; neighbours 2 H at 1.59–1.63 Å, 2 N at 1.93–1.99 Å
H ×4 at 0.3568 0.5366 0.3915; neighbours 1 Al at 1.63 Å
H ×4 at 0.2856 0.2837 0.5086; neighbours 1 Al at 1.59 Å
H ×4 at 0.2778 0.7313 0.5652; neighbours 1 C at 1.09 Å
H ×4 at 0.5184 0.6678 0.7233; neighbours 1 C at 1.09 Å
H ×4 at 0.2074 0.7438 0.7165; neighbours 1 C at 1.09 Å
H ×4 at 0.4585 0.4394 0.7967; neighbours 1 C at 1.10 Å
H ×4 at 0.1298 0.3633 0.7295; neighbours 1 C at 1.09 Å
H ×4 at 0.2006 0.4579 0.9540; neighbours 1 C at 1.09 Å
H ×4 at 0.9474 0.5598 0.8308; neighbours 1 C at 1.09 Å
H ×4 at 0.2912 0.6201 0.9097; neighbours 1 C at 1.09 Å
C ×4 at 0.2987 0.6786 0.6603; neighbours 3 H at 1.09 Å, 1 N at 1.47 Å
C ×4 at 0.2367 0.4615 0.7568; neighbours 2 H at 1.09 Å, 1 N at 1.48 Å, 1 C at 1.52 Å
C ×4 at 0.1643 0.5297 0.8692; neighbours 3 H at 1.09 Å, 1 C at 1.52 Å
N ×4 at 0.1642 0.5434 0.6287; neighbours 2 C at 1.47 Å, 2 Al at 1.93–1.99 Å
Volume 123.9 Å³ per formula unit, formation energy −2.81 eV per formula unit